Li3Mn2HP4O14 polymorphs (computed, ±4 kcal/mol)

1) P-1, 271.6 Å³ per formula unit, energy above the lowest 0.3 kcal/mol; a = 5.190 Å, b = 8.494 Å, c = 12.474 Å, α = 81.3 °, β = 88.0 °, γ = 89.0 °
   Li: 4 to 6 O at 1.92–2.32 Å
   Mn: 6 O at 2.08–2.60 Å
   P: 4 O at 1.49–1.66 Å
   H: 1 O at 1.07 Å
   O: 1 to 2 P at 1.49–1.66 Å, 0 to 2 Li at 1.92–2.32 Å, 0 to 1 Mn at 2.08–2.60 Å, 0 to 1 H at 1.07 Å
2) P1, 271.5 Å³ per formula unit, energy above the lowest 0.0 kcal/mol; a = 4.947 Å, b = 5.034 Å, c = 12.427 Å, α = 81.4 °, β = 83.5 °, γ = 62.7 °
   Li: 4 to 6 O at 1.91–2.46 Å
   Mn: 6 O at 2.08–2.52 Å
   P: 4 O at 1.50–1.65 Å
   H: 1 O at 1.05 Å
   O: 1 to 2 P at 1.50–1.65 Å, 0 to 2 Li at 1.91–2.46 Å, 0 to 1 Mn at 2.08–2.52 Å, 0 to 1 H at 1.05 Å